Relaxed crystal structure (computed, machine-learned potential, ±5 kJ/mol per atom)

Mg6CoGa
Space group Amm2 (No. 38), 16 atoms in the conventional cell
Cell: a = 4.773 Å, b = 6.128 Å, c = 10.460 Å
Mg ×4 at 0.0000 0.2520 0.0847; neighbours 8 Mg at 2.98–3.09 Å, 2 Co at 3.00–3.06 Å, 2 Ga at 3.02–3.04 Å
Mg ×4 at 0.5000 0.2409 0.9118; neighbours 8 Mg at 2.89–3.18 Å, 2 Co at 2.93 Å, 2 Ga at 2.98 Å
Mg ×2 at 0.5000 0.5000 0.1741; neighbours 10 Mg at 2.89–3.17 Å, 2 Co at 2.91 Å
Mg ×2 at 0.5000 0.5000 0.6687; neighbours 2 Ga at 2.94 Å, 10 Mg at 2.98–3.07 Å
Ga ×2 at 0.0000 0.5000 0.8330; neighbours 10 Mg at 2.94–3.04 Å, 2 Co at 3.06 Å
Co ×2 at 0.0000 0.5000 0.3325; neighbours 10 Mg at 2.91–3.06 Å, 2 Ga at 3.06 Å
Volume 153.0 Å³ per formula unit, formation energy 57 kJ/mol